## LaGaO3 polymorphs (computed, ±7 meV/atom)

a) Pm-3m, 57.5 Å³ per formula unit, energy above the lowest 39 meV/atom; a = 3.859 Å
   La (0.000, 0.000, 0.000): 12 O at 2.73 Å
   Ga (0.500, 0.500, 0.500): 6 O at 1.93 Å
   O (0.500, 0.500, 0.000): 2 Ga at 1.93 Å, 4 La at 2.73 Å

b) R-3c, 58.1 Å³ per formula unit, energy above the lowest 1 meV/atom; a = 5.509 Å, c = 13.262 Å
   La (0.667, 0.333, 0.583): 12 O at 2.42–3.08 Å
   Ga (0.000, 0.000, 0.000): 6 O at 1.96 Å
   O (0.000, 0.440, 0.750): 2 Ga at 1.96 Å, 4 La at 2.42–3.08 Å

c) Imma, 58.1 Å³ per formula unit, energy above the lowest 1 meV/atom; a = 5.455 Å, b = 7.717 Å, c = 5.520 Å
   La (0.000, 0.750, 0.505): 12 O at 2.40–3.12 Å
   Ga (0.000, 0.500, 0.000): 6 O at 1.96 Å
   O (0.250, 0.462, 0.250): 2 Ga at 1.96 Å, 4 La at 2.52–2.97 Å
   O (0.500, 0.750, 0.429): 2 Ga at 1.97 Å, 4 La at 2.40–3.12 Å

d) Pnma, 58.3 Å³ per formula unit, energy above the lowest 0 meV/atom; a = 5.473 Å, b = 7.746 Å, c = 5.499 Å
   La (0.022, 0.250, 0.505): 12 O at 2.41–3.15 Å
   Ga (0.000, 0.000, 0.000): 6 O at 1.97 Å
   O (0.226, 0.964, 0.274): 2 Ga at 1.97 Å, 4 La at 2.46–3.15 Å
   O (0.008, 0.750, 0.932): 2 Ga at 1.97 Å, 4 La at 2.41–3.10 Å